Isostructural ScRh2T, T = Si, Sn and Pb, Fm-3m (No. 225) (calculated, ±0.05 eV per atom)

ScRh2Si: a 6.097 Å; T–Rh distance 2.64 Å; energy of formation -3.79 eV per formula unit. ScRh2Sn: a 6.360 Å; T–Rh distance 2.75 Å; energy of formation -3.83 eV per formula unit. ScRh2Pb: a 6.427 Å; T–Rh distance 2.78 Å; energy of formation -2.78 eV per formula unit.

* * *

Isostructural ZSmHg2, Z = Pm, Tb, Dy, Yb and Lu, Fm-3m (No. 225) (±5 kJ/mol per atom)

- PmSmHg2: a 7.468 Å, Z–Hg distance 3.23 Å, formation energy -251 kJ/mol
- TbSmHg2: a 7.400 Å, Z–Hg distance 3.20 Å, formation energy -250 kJ/mol
- DySmHg2: a 7.386 Å, Z–Hg distance 3.20 Å, formation energy -252 kJ/mol
- YbSmHg2: a 7.437 Å, Z–Hg distance 3.22 Å, formation energy -256 kJ/mol
- LuSmHg2: a 7.328 Å, Z–Hg distance 3.17 Å, formation energy -240 kJ/mol

* * *

Isostructural JSmIn2, J = Nd, Dy, Er, Tm and Lu, Fm-3m (No. 225)

compound,a (Å),volume per formula unit (Å³),J–In distance (Å),formation energy (kJ/mol)
NdSmIn2,7.603,109.9,3.29,-239
DySmIn2,7.502,105.6,3.25,-234
ErSmIn2,7.474,104.4,3.24,-230
TmSmIn2,7.467,104.1,3.23,-227
LuSmIn2,7.439,102.9,3.22,-215

* * *

Isostructural Sr2CdR, R = Ge, Sn and Pb, Fm-3m (No. 225) (±0.05 eV/atom)

| compound | a (Å) | volume per formula unit (Å³) | formation energy (eV/atom) |
| --- | --- | --- | --- |
| Sr2CdGe | 7.789 | 118.1 | -0.451 |
| Sr2CdSn | 8.003 | 128.1 | -0.577 |
| Sr2CdPb | 8.052 | 130.5 | -0.556 |

* * *

Isostructural Ta2ERe, E = V, Cr, Mn, Fe and Zn, Fm-3m (No. 225) (±0.05 eV per atom)

compound,a (Å),formation energy (eV per formula unit)
Ta2VRe,6.333,-1.11
Ta2CrRe,6.281,-1.06
Ta2MnRe,6.250,-1.31
Ta2FeRe,6.260,-1.08
Ta2ZnRe,6.365,-0.15

* * *

Isostructural Ti2AIr, A = Cr, Fe, Co and Cu, Fm-3m (No. 225) (±0.05 eV/atom)

- Ti2CrIr: a 6.123 Å, volume per formula unit 57.4 Å³, A–Ti distance 2.65 Å, formation energy -0.535 eV/atom
- Ti2FeIr: a 6.093 Å, volume per formula unit 56.5 Å³, A–Ti distance 2.64 Å, formation energy -0.621 eV/atom
- Ti2CoIr: a 6.101 Å, volume per formula unit 56.8 Å³, A–Ti distance 2.64 Å, formation energy -0.639 eV/atom
- Ti2CuIr: a 6.161 Å, volume per formula unit 58.5 Å³, A–Ti distance 2.67 Å, formation energy -0.478 eV/atom